Crystal structures (computed, ±3 kJ/mol per atom)

### Na3TiCl6
Space group P2_1/c (No. 14), 20 atoms in the conventional cell
Cell: a = 6.596 Å, b = 7.002 Å, c = 11.665 Å, β = 123.73 °
Na ×4 at 0.2158 0.0866 0.7436
Na ×2 at 0.0000 0.0000 0.0000
Ti ×2 at 0.5000 0.5000 0.0000
Cl ×4 at 0.4012 0.4517 0.7665
Cl ×4 at 0.8669 0.6766 0.0651
Cl ×4 at 0.7265 0.2923 0.5688
Volume 224.0 Å³ per formula unit, formation energy −1960 kJ/mol

---

### Na3TmCl6
Space group P2_1/c (No. 14), 20 atoms in the conventional cell
Cell: a = 6.729 Å, b = 7.193 Å, c = 11.968 Å, β = 123.18 °
Na ×2 at 0.5000 0.5000 0.0000
Na ×4 at 0.2888 0.9191 0.7603
Tm ×2 at 0.0000 0.5000 0.5000
Cl ×4 at 0.2497 0.1959 0.5804
Cl ×4 at 0.0968 0.5646 0.7395
Cl ×4 at 0.3808 0.6799 0.5649
Volume 242.4 Å³ per formula unit, formation energy −2253 kJ/mol

---

### Na3TmCl6
Space group Fm-3m (No. 225), 40 atoms in the conventional cell
Cell: a = 10.404 Å
Na ×8 at 0.2500 0.2500 0.2500
Na ×4 at 0.0000 0.5000 0.5000
Tm ×4 at 0.5000 0.0000 0.0000
Cl ×24 at 0.7466 0.5000 0.5000
Volume 281.6 Å³ per formula unit, formation energy −2106 kJ/mol